## Crystal structures (calculated, ±0.7 kcal/mol per atom)

### Gd3CCl3
Space group I4_132 (No. 214), 56 atoms in the conventional cell
Cell: a = 10.682 Å
Gd ×24 at 0.6417 0.3750 0.1083; neighbours 2 C at 2.50 Å, 4 Cl at 2.79–2.86 Å
C ×8 at 0.6250 0.6250 0.6250; neighbours 6 Gd at 2.50 Å
Cl ×24 at 0.8656 0.8750 0.1156; neighbours 4 Gd at 2.79–2.86 Å
Volume 152.4 Å³ per formula unit, formation energy -288 kcal/mol

### Gd2CCl
Space group R-3m (No. 166), 12 atoms in the conventional cell
Cell: a = 3.671 Å, c = 20.236 Å
Gd ×6 at 0.6667 0.3333 0.5642; neighbours 3 C at 2.49 Å, 3 Cl at 2.97 Å
C ×3 at 0.0000 0.0000 0.5000; neighbours 6 Gd at 2.49 Å
Cl ×3 at 0.3333 0.6667 0.6667; neighbours 6 Gd at 2.97 Å
Volume 78.7 Å³ per formula unit, formation energy -119 kcal/mol

### Gd6C3Cl5
Space group C2/m (No. 12), 28 atoms in the conventional cell
Cell: a = 16.365 Å, b = 3.681 Å, c = 12.699 Å, β = 127.87 °
Gd ×4 at 0.4301 0.0000 0.2844; neighbours 2 C at 2.44 Å, 4 Cl at 2.69–2.89 Å
Gd ×4 at 0.5459 0.5000 0.1613; neighbours 3 C at 2.50–2.54 Å, 3 Cl at 2.80–2.83 Å
Gd ×4 at 0.3178 0.0000 0.9545; neighbours 4 C at 2.56–2.67 Å, 2 Cl at 2.88 Å
C ×4 at 0.3759 0.5000 0.1278; neighbours 6 Gd at 2.44–2.66 Å
C ×2 at 0.5000 0.0000 0.0000; neighbours 6 Gd at 2.50–2.67 Å
Cl ×4 at 0.7532 0.5000 0.2604; neighbours 4 Gd at 2.72–2.88 Å
Cl ×4 at 0.6278 0.0000 0.3738; neighbours 3 Gd at 2.69–2.83 Å
Cl ×2 at 0.0000 0.0000 0.5000; neighbours 4 Gd at 2.89 Å
Volume 302.0 Å³ per formula unit, formation energy -523 kcal/mol

### Gd4C2Cl3
Space group Pnma (No. 62), 36 atoms in the conventional cell
Cell: a = 10.580 Å, b = 3.678 Å, c = 19.557 Å
Gd ×4 at 0.6396 0.2500 0.0708; neighbours 2 C at 2.41 Å, 4 Cl at 2.67–2.96 Å
Gd ×4 at 0.1383 0.2500 0.2556; neighbours 4 C at 2.60–2.65 Å, 2 Cl at 2.87 Å
Gd ×4 at 0.6002 0.2500 0.8334; neighbours 3 C at 2.46–2.52 Å, 3 Cl at 2.79–2.98 Å
Gd ×4 at 0.6232 0.2500 0.6627; neighbours 3 C at 2.51–2.55 Å, 3 Cl at 2.81–2.84 Å
C ×4 at 0.3636 0.2500 0.8493; neighbours 6 Gd at 2.41–2.60 Å
C ×4 at 0.8883 0.2500 0.2498; neighbours 6 Gd at 2.46–2.65 Å
Cl ×4 at 0.8768 0.2500 0.4527; neighbours 5 Gd at 2.82–2.98 Å
Cl ×4 at 0.3895 0.2500 0.4478; neighbours 3 Gd at 2.67–2.84 Å
Cl ×4 at 0.8603 0.2500 0.8569; neighbours 4 Gd at 2.79–2.87 Å
Volume 190.2 Å³ per formula unit, formation energy -323 kcal/mol

---

## Crystal structures (±0.05 eV per atom)

GdH22C7NCl2O9
Space group P2_1/c (No. 14), 168 atoms in the conventional cell
Cell: a = 9.060 Å, b = 15.126 Å, c = 12.555 Å, β = 114.14 °
Gd ×4 at 0.4928 0.4888 0.2471; neighbours 7 O at 2.35–2.45 Å, 1 Cl at 2.73 Å
H ×4 at 0.8575 0.5041 0.3568; neighbours 1 O at 0.98 Å
H ×4 at 0.8140 0.4639 0.4556; neighbours 1 O at 0.98 Å
H ×4 at 0.1268 0.4568 0.1470; neighbours 1 O at 0.98 Å
H ×4 at 0.1700 0.5113 0.2631; neighbours 1 O at 0.98 Å
H ×4 at 0.4633 0.6693 0.1261; neighbours 1 O at 0.99 Å
H ×4 at 0.5128 0.6863 0.2586; neighbours 1 O at 0.97 Å
H ×4 at 0.1417 0.9395 0.4797; neighbours 1 O at 0.98 Å
H ×4 at 0.4260 0.7934 0.0285; neighbours 1 O at 0.98 Å
H ×4 at 0.4357 0.7194 0.9466; neighbours 1 O at 0.97 Å
H ×4 at 0.0864 0.6593 0.7728; neighbours 1 C at 1.09 Å
H ×4 at 0.1452 0.7728 0.7854; neighbours 1 C at 1.09 Å
H ×4 at 0.1812 0.7014 0.6845; neighbours 1 C at 1.09 Å
H ×4 at 0.8121 0.6903 0.7302; neighbours 1 C at 1.09 Å
H ×4 at 0.7057 0.7714 0.6239; neighbours 1 C at 1.09 Å
H ×4 at 0.8688 0.8046 0.7562; neighbours 1 C at 1.09 Å
H ×4 at 0.8693 0.6083 0.5938; neighbours 1 C at 1.09 Å
H ×4 at 0.9584 0.6570 0.5059; neighbours 1 C at 1.09 Å
H ×4 at 0.7566 0.6862 0.4835; neighbours 1 C at 1.09 Å
H ×4 at 0.9673 0.8783 0.6409; neighbours 1 C at 1.09 Å
H ×4 at 0.8245 0.8361 0.5060; neighbours 1 C at 1.09 Å
H ×4 at 0.1928 0.8323 0.5957; neighbours 1 C at 1.09 Å
H ×4 at 0.0666 0.7698 0.4741; neighbours 1 C at 1.09 Å
C ×4 at 0.4958 0.5508 0.4946; neighbours 2 O at 1.25 Å, 1 C at 1.54 Å
C ×4 at 0.5930 0.4943 0.0293; neighbours 2 O at 1.24–1.26 Å, 1 C at 1.55 Å
C ×4 at 0.1001 0.7171 0.7260; neighbours 3 H at 1.09 Å, 1 N at 1.49 Å
C ×4 at 0.8225 0.7528 0.6909; neighbours 3 H at 1.09 Å, 1 N at 1.49 Å
C ×4 at 0.8760 0.6679 0.5477; neighbours 3 H at 1.09 Å, 1 N at 1.49 Å
C ×4 at 0.9442 0.8266 0.5757; neighbours 2 H at 1.09 Å, 1 N at 1.50 Å, 1 C at 1.52 Å
C ×4 at 0.0719 0.8285 0.5262; neighbours 2 H at 1.09 Å, 1 O at 1.42 Å, 1 C at 1.52 Å
N ×4 at 0.9378 0.7409 0.6345; neighbours 4 C at 1.49 Å
Cl ×4 at 0.4503 0.3179 0.1709; neighbours 1 Gd at 2.73 Å
Cl ×4 at 0.9253 0.0692 0.1306
O ×4 at 0.4928 0.5830 0.4022; neighbours 1 C at 1.25 Å, 1 Gd at 2.41 Å
O ×4 at 0.7693 0.4785 0.3724; neighbours 2 H at 0.98 Å, 1 Gd at 2.36 Å
O ×4 at 0.4934 0.5927 0.5803; neighbours 1 C at 1.26 Å, 1 Gd at 2.45 Å
O ×4 at 0.2154 0.4860 0.2112; neighbours 2 H at 0.98 Å, 1 Gd at 2.37 Å
O ×4 at 0.6572 0.4881 0.1376; neighbours 1 C at 1.24 Å, 1 Gd at 2.40 Å
O ×4 at 0.4964 0.6392 0.2023; neighbours 2 H at 0.97–0.99 Å, 1 Gd at 2.35 Å
O ×4 at 0.6642 0.4919 0.9617; neighbours 1 C at 1.26 Å, 1 Gd at 2.43 Å
O ×4 at 0.0421 0.9049 0.4544; neighbours 1 H at 0.98 Å, 1 C at 1.42 Å
O ×4 at 0.3981 0.7317 0.0072; neighbours 2 H at 0.97 Å
Volume 392.5 Å³ per formula unit, formation energy −37.82 eV per formula unit

GdH18C4N6Cl3O8
Space group C2/c (No. 15), 160 atoms in the conventional cell
Cell: a = 7.605 Å, b = 13.055 Å, c = 17.316 Å, β = 100.60 °
Gd ×4 at 0.5000 0.3895 0.2500; neighbours 8 O at 2.34–2.41 Å
H ×8 at 0.7029 0.8274 0.1116; neighbours 1 O at 0.97 Å
H ×8 at 0.2577 0.2372 0.3151; neighbours 1 O at 0.97 Å
H ×8 at 0.2284 0.1004 0.0642; neighbours 1 N at 1.02 Å
H ×8 at 0.2344 0.1100 0.4656; neighbours 1 N at 1.01 Å
H ×8 at 0.6630 0.7692 0.1854; neighbours 1 O at 0.98 Å
H ×8 at 0.5633 0.9803 0.1912; neighbours 1 N at 1.01 Å
H ×8 at 0.4953 0.0403 0.0998; neighbours 1 N at 1.01 Å
H ×8 at 0.5413 0.6734 0.4776; neighbours 1 N at 1.02 Å
H ×8 at 0.4398 0.2331 0.3757; neighbours 1 O at 0.97 Å
C ×8 at 0.2982 0.0089 0.1607; neighbours 1 O at 1.25 Å, 2 N at 1.32–1.38 Å
C ×8 at 0.5065 0.5484 0.4047; neighbours 1 O at 1.24 Å, 2 N at 1.33–1.38 Å
N ×8 at 0.1765 0.0576 0.1038; neighbours 1 H at 1.02 Å, 2 C at 1.38 Å
N ×8 at 0.5991 0.6108 0.4579; neighbours 2 H at 1.01 Å, 1 C at 1.33 Å
N ×8 at 0.4648 0.0081 0.1488; neighbours 2 H at 1.01 Å, 1 C at 1.32 Å
Cl ×4 at 0.5000 0.6894 0.2500
Cl ×8 at 0.4624 0.1641 0.0075
O ×8 at 0.7452 0.9696 0.2797; neighbours 1 C at 1.25 Å, 1 Gd at 2.34 Å
O ×8 at 0.9206 0.9838 0.1317; neighbours 1 C at 1.24 Å, 1 Gd at 2.37 Å
O ×8 at 0.7555 0.8070 0.1649; neighbours 2 H at 0.97 Å, 1 Gd at 2.41 Å
O ×8 at 0.3785 0.2650 0.3275; neighbours 2 H at 0.97 Å, 1 Gd at 2.40 Å
Volume 422.5 Å³ per formula unit, formation energy −38.71 eV per formula unit

GdH6C2ClO7
Space group P2_1/c (No. 14), 68 atoms in the conventional cell
Cell: a = 5.793 Å, b = 15.480 Å, c = 8.836 Å, β = 115.09 °
Gd ×4 at 0.1948 0.8947 0.1721; neighbours 8 O at 2.38–2.62 Å, 1 Cl at 2.82 Å
H ×4 at 0.1648 0.8340 0.4987; neighbours 1 O at 0.97 Å
H ×4 at 0.8922 0.8704 0.3878; neighbours 1 O at 0.97 Å
H ×4 at 0.7550 0.7770 0.9651; neighbours 1 O at 0.97 Å
H ×4 at 0.7594 0.7711 0.1401; neighbours 1 O at 0.97 Å
H ×4 at 0.1869 0.8205 0.8393; neighbours 1 O at 0.97 Å
H ×4 at 0.9645 0.8873 0.7975; neighbours 1 O at 0.98 Å
C ×4 at 0.4057 0.0379 0.4645; neighbours 2 O at 1.24 Å, 1 C at 1.54 Å
C ×4 at 0.6107 0.9695 0.0488; neighbours 2 O at 1.24–1.26 Å, 1 C at 1.53 Å
Cl ×4 at 0.4362 0.7324 0.2208; neighbours 1 Gd at 2.82 Å
O ×4 at 0.2383 0.0291 0.3171; neighbours 1 C at 1.26 Å, 1 Gd at 2.40 Å
O ×4 at 0.4338 0.1012 0.5575; neighbours 1 C at 1.24 Å, 1 Gd at 2.45 Å
O ×4 at 0.5849 0.9201 0.1512; neighbours 1 C at 1.24 Å, 1 Gd at 2.38 Å
O ×4 at 0.8025 0.9751 0.0172; neighbours 1 C at 1.26 Å, 2 Gd at 2.44–2.62 Å
O ×4 at 0.0634 0.8648 0.3958; neighbours 2 H at 0.97 Å, 1 Gd at 2.45 Å
O ×4 at 0.8663 0.7836 0.0831; neighbours 2 H at 0.97 Å, 1 Gd at 2.44 Å
O ×4 at 0.0855 0.8507 0.8862; neighbours 2 H at 0.97 Å, 1 Gd at 2.43 Å
Volume 179.4 Å³ per formula unit, formation energy −27.28 eV per formula unit

GeC4NCl3
Space group P1 (No. 1), 36 atoms in the conventional cell
Cell: a = 7.112 Å, b = 9.338 Å, c = 11.162 Å, α = 89.60 °, β = 89.89 °, γ = 89.96 °
Ge ×1 at 0.8044 0.2507 0.2956; neighbours 1 C at 1.91 Å, 3 Cl at 2.10 Å
Ge ×1 at 0.6962 0.2479 0.7955; neighbours 1 C at 1.91 Å, 3 Cl at 2.10 Å
Ge ×1 at 0.1962 0.7482 0.7044; neighbours 1 C at 1.91 Å, 3 Cl at 2.10 Å
Ge ×1 at 0.3033 0.7510 0.2046; neighbours 1 C at 1.91 Å, 3 Cl at 2.10 Å
C ×1 at 0.5189 0.7529 0.1017; neighbours 1 N at 1.44 Å, 3 C at 1.56–1.63 Å, 1 Ge at 1.91 Å
C ×1 at 0.9810 0.7480 0.6017; neighbours 1 N at 1.44 Å, 3 C at 1.56–1.63 Å, 1 Ge at 1.91 Å
C ×1 at 0.4804 0.2455 0.8983; neighbours 1 N at 1.44 Å, 3 C at 1.56–1.63 Å, 1 Ge at 1.91 Å
C ×1 at 0.0198 0.2502 0.3982; neighbours 1 N at 1.44 Å, 3 C at 1.56–1.63 Å, 1 Ge at 1.91 Å
C ×1 at 0.7380 0.7542 0.0891; neighbours 3 C at 1.42–1.56 Å, 1 N at 1.66 Å
C ×1 at 0.7620 0.7516 0.5893; neighbours 3 C at 1.42–1.56 Å, 1 N at 1.66 Å
C ×1 at 0.2613 0.2485 0.9107; neighbours 3 C at 1.42–1.56 Å, 1 N at 1.66 Å
C ×1 at 0.2388 0.2521 0.4107; neighbours 3 C at 1.42–1.56 Å, 1 N at 1.66 Å
C ×1 at 0.6506 0.8875 0.0619; neighbours 2 C at 1.42–1.63 Å, 1 N at 1.62 Å
C ×1 at 0.8459 0.6175 0.5615; neighbours 2 C at 1.42–1.62 Å, 1 N at 1.63 Å
C ×1 at 0.3497 0.3799 0.9401; neighbours 2 C at 1.42–1.63 Å, 1 N at 1.62 Å
C ×1 at 0.1546 0.1176 0.4377; neighbours 2 C at 1.42–1.62 Å, 1 N at 1.63 Å
C ×1 at 0.3451 0.1136 0.9373; neighbours 2 C at 1.42–1.62 Å, 1 N at 1.63 Å
C ×1 at 0.1504 0.3840 0.4395; neighbours 2 C at 1.42–1.63 Å, 1 N at 1.63 Å
C ×1 at 0.6530 0.6211 0.0606; neighbours 2 C at 1.42–1.62 Å, 1 N at 1.63 Å
C ×1 at 0.8506 0.8839 0.5611; neighbours 2 C at 1.42–1.63 Å, 1 N at 1.62 Å
N ×1 at 0.5809 0.7557 0.9788; neighbours 4 C at 1.44–1.66 Å
N ×1 at 0.9195 0.7514 0.4788; neighbours 4 C at 1.44–1.66 Å
N ×1 at 0.4181 0.2445 0.0212; neighbours 4 C at 1.44–1.66 Å
N ×1 at 0.0812 0.2488 0.5211; neighbours 4 C at 1.44–1.66 Å
Cl ×1 at 0.6412 0.0674 0.3280; neighbours 1 Ge at 2.10 Å
Cl ×1 at 0.8574 0.4317 0.8273; neighbours 1 Ge at 2.10 Å
Cl ×1 at 0.3600 0.5652 0.6735; neighbours 1 Ge at 2.10 Å
Cl ×1 at 0.1382 0.9336 0.1731; neighbours 1 Ge at 2.10 Å
Cl ×1 at 0.3591 0.9317 0.6719; neighbours 1 Ge at 2.10 Å
Cl ×1 at 0.1419 0.5672 0.1729; neighbours 1 Ge at 2.10 Å
Cl ×1 at 0.6411 0.4339 0.3269; neighbours 1 Ge at 2.10 Å
Cl ×1 at 0.8614 0.0653 0.8271; neighbours 1 Ge at 2.10 Å
Cl ×1 at 0.9077 0.2516 0.1183; neighbours 1 Ge at 2.11 Å
Cl ×1 at 0.5931 0.2488 0.6184; neighbours 1 Ge at 2.11 Å
Cl ×1 at 0.0923 0.7475 0.8816; neighbours 1 Ge at 2.11 Å
Cl ×1 at 0.4067 0.7499 0.3816; neighbours 1 Ge at 2.11 Å
Volume 185.3 Å³ per formula unit, formation energy 7.49 eV per formula unit

GeC4NCl3
Space group P1 (No. 1), 36 atoms in the conventional cell
Cell: a = 7.628 Å, b = 8.539 Å, c = 12.777 Å, α = 90.37 °, β = 100.58 °, γ = 96.13 °
Ge ×1 at 0.4895 0.6834 0.2008; neighbours 1 C at 2.10 Å, 2 Cl at 2.31 Å
Ge ×1 at 0.3146 0.0133 0.7421; neighbours 1 C at 2.09 Å, 2 Cl at 2.24–2.28 Å
Ge ×1 at 0.6920 0.3310 0.7756; neighbours 1 C at 2.11 Å, 2 Cl at 2.28 Å
Ge ×1 at 0.5996 0.1846 0.2854; neighbours 1 C at 2.07 Å, 2 Cl at 2.31 Å
C ×1 at 0.7539 0.6923 0.9025; neighbours 1 N at 1.33 Å, 2 C at 1.34–1.39 Å
C ×1 at 0.7526 0.6960 0.4445; neighbours 1 N at 1.33 Å, 2 C at 1.35–1.39 Å
C ×1 at 0.2854 0.2211 0.0682; neighbours 1 N at 1.32 Å, 2 C at 1.35–1.38 Å
C ×1 at 0.1765 0.2983 0.5719; neighbours 1 N at 1.33 Å, 2 C at 1.34–1.39 Å
C ×1 at 0.0231 0.8858 0.9704; neighbours 1 N at 1.18 Å
C ×1 at 0.6786 0.6013 0.6180; neighbours 1 N at 1.18 Å
C ×1 at 0.3438 0.3052 0.8897; neighbours 1 N at 1.18 Å
C ×1 at 0.2668 0.5733 0.5199; neighbours 1 N at 1.18 Å
C ×1 at 0.6829 0.5466 0.8552; neighbours 2 C at 1.39 Å, 1 Ge at 2.11 Å
C ×1 at 0.6925 0.7141 0.3364; neighbours 2 C at 1.39 Å, 1 Ge at 2.10 Å
C ×1 at 0.3707 0.1862 0.1693; neighbours 2 C at 1.38 Å, 1 Ge at 2.07 Å
C ×1 at 0.0417 0.1822 0.5680; neighbours 2 C at 1.34–1.40 Å, 1 Cl at 1.65 Å
C ×1 at 0.1868 0.1930 0.1451; neighbours 2 C at 1.35–1.39 Å, 1 Cl at 1.64 Å
C ×1 at 0.2143 0.1543 0.6167; neighbours 2 C at 1.39 Å, 1 Ge at 2.09 Å
C ×1 at 0.5758 0.6520 0.8886; neighbours 2 C at 1.34–1.39 Å, 1 Cl at 1.64 Å
C ×1 at 0.8655 0.7710 0.3868; neighbours 2 C at 1.35–1.39 Å, 1 Cl at 1.65 Å
N ×1 at 0.8986 0.7938 0.9369; neighbours 2 C at 1.18–1.33 Å
N ×1 at 0.7161 0.6429 0.5363; neighbours 2 C at 1.18–1.33 Å
N ×1 at 0.3047 0.2641 0.9713; neighbours 2 C at 1.18–1.32 Å
N ×1 at 0.2292 0.4462 0.5509; neighbours 2 C at 1.18–1.33 Å
Cl ×1 at 0.9969 0.1837 0.1893; neighbours 1 C at 1.64 Å
Cl ×1 at 0.5337 0.9180 0.6740; neighbours 1 Ge at 2.24 Å
Cl ×1 at 0.3719 0.6889 0.8977; neighbours 1 C at 1.64 Å
Cl ×1 at 0.0624 0.8637 0.3773; neighbours 1 C at 1.65 Å
Cl ×1 at 0.9809 0.4087 0.7564; neighbours 1 Ge at 2.29 Å
Cl ×1 at 0.4594 0.9774 0.3663; neighbours 1 Ge at 2.32 Å
Cl ×1 at 0.6560 0.5047 0.1373; neighbours 1 Ge at 2.32 Å
Cl ×1 at 0.8272 0.1165 0.5383; neighbours 1 C at 1.65 Å
Cl ×1 at 0.6271 0.8972 0.1262; neighbours 1 Ge at 2.31 Å
Cl ×1 at 0.0877 0.8221 0.6789; neighbours 1 Ge at 2.28 Å
Cl ×1 at 0.7674 0.2169 0.9357; neighbours 1 Ge at 2.28 Å
Cl ×1 at 0.4743 0.3701 0.3720; neighbours 1 Ge at 2.31 Å
Volume 203.3 Å³ per formula unit, formation energy 3.81 eV per formula unit

Os2GeC8Cl4O8
Space group Pc (No. 7), 138 atoms in the conventional cell
Cell: a = 9.914 Å, b = 20.572 Å, c = 13.980 Å, β = 115.42 °
Ge: neighbours 3 Cl at 2.16–2.19 Å, 1 Os at 2.42 Å
Os: neighbours 3 to 5 C at 1.88–1.99 Å, 0 to 1 Ge at 2.42 Å, 0 to 1 Cl at 2.43–2.45 Å
C: neighbours 1 O at 1.13–1.15 Å, 1 Os at 1.88–1.99 Å
Cl: neighbours 0 to 1 Ge at 2.16–2.19 Å, 0 to 1 Os at 2.43–2.45 Å
O: neighbours 1 C at 1.13–1.15 Å
Volume 429.2 Å³ per formula unit, formation energy −19.30 eV per formula unit